# Crystal structures (calculated, machine-learned potential, ±0.03 eV/atom)

### MgCu2Fe2S4
Space group C2 (No. 5), 18 atoms in the conventional cell
Cell: a = 7.758 Å, b = 10.835 Å, c = 5.442 Å, β = 133.56 °
Mg ×2 at 0.0000 0.2565 0.0000; neighbours 4 S at 2.37–2.40 Å
Fe ×2 at 0.5000 0.4929 0.0000; neighbours 4 S at 2.33–2.41 Å
Fe ×2 at 0.5000 0.2496 0.5000; neighbours 4 S at 2.38 Å
Cu ×2 at 0.0000 0.2501 0.5000; neighbours 4 S at 2.39 Å
Cu ×2 at 0.5000 0.0094 0.0000; neighbours 4 S at 2.32–2.42 Å
S ×4 at 0.2498 0.3796 0.4977; neighbours 2 Fe at 2.33–2.39 Å, 1 Mg at 2.37 Å, 2 Cu at 2.40–2.42 Å
S ×4 at 0.7505 0.1254 0.9989; neighbours 2 Cu at 2.32–2.39 Å, 2 Fe at 2.38–2.41 Å, 1 Mg at 2.40 Å
Volume 165.7 Å³ per formula unit, formation energy -0.570 eV/atom

---

### Yb2S3
Space group P6_3cm (No. 185), 30 atoms in the conventional cell
Cell: a = 6.758 Å, c = 18.272 Å
Yb ×2 at 0.0000 0.0000 0.8430; neighbours 6 S at 2.59–2.79 Å
Yb ×4 at 0.6667 0.3333 0.7078; neighbours 6 S at 2.56–2.85 Å
Yb ×4 at 0.3333 0.6667 0.5081; neighbours 6 S at 2.62–2.78 Å
Yb ×2 at 0.0000 0.0000 0.5473; neighbours 6 S at 2.71 Å
S ×6 at 0.7003 0.7003 0.4479; neighbours 4 Yb at 2.62–2.79 Å
S ×6 at 0.3372 0.3372 0.2756; neighbours 3 Yb at 2.56–2.59 Å
S ×6 at 0.3700 0.0000 0.1049; neighbours 5 Yb at 2.71–2.85 Å
Volume 120.4 Å³ per formula unit, formation energy -2.033 eV/atom
Same arrangement of atoms: Lu2S3, Tm2S3

---

### CdBiS2Br
Space group C2/m (No. 12), 20 atoms in the conventional cell
Cell: a = 12.886 Å, b = 3.985 Å, c = 9.555 Å, β = 91.07 °
Cd ×2 at 0.5000 0.5000 0.0000; neighbours 6 S at 2.59–2.75 Å
Cd ×2 at 0.0000 0.0000 0.5000; neighbours 2 S at 2.63 Å, 4 Br at 2.77 Å
Bi ×4 at 0.2824 0.0000 0.1966; neighbours 5 S at 2.58–3.00 Å, 2 Br at 3.53 Å
S ×4 at 0.3572 0.0000 0.9477; neighbours 3 Bi at 2.58–3.00 Å, 2 Cd at 2.75 Å
S ×4 at 0.4191 0.5000 0.2456; neighbours 2 Cd at 2.59–2.63 Å, 2 Bi at 2.69 Å
Br ×4 at 0.3617 0.0000 0.5719; neighbours 2 Cd at 2.77 Å, 2 Bi at 3.53 Å
Volume 122.6 Å³ per formula unit, formation energy -0.646 eV/atom

---

### BaBiSe3
Space group P2_12_12_1 (No. 19), 40 atoms in the conventional cell
Cell: a = 4.447 Å, b = 15.956 Å, c = 16.893 Å
Ba ×4 at 0.2129 0.6110 0.9096; neighbours 9 Se at 3.19–3.53 Å
Ba ×4 at 0.2397 0.4641 0.6692; neighbours 9 Se at 3.18–3.78 Å
Bi ×4 at 0.7554 0.3745 0.9694; neighbours 6 Se at 2.68–3.40 Å
Bi ×4 at 0.7346 0.7140 0.7019; neighbours 6 Se at 2.69–3.52 Å
Se ×4 at 0.8446 0.7067 0.1882; neighbours 1 Se at 2.42 Å, 2 Bi at 2.84–3.52 Å, 3 Ba at 3.31–3.78 Å
Se ×4 at 0.7338 0.5302 0.0280; neighbours 1 Bi at 2.68 Å, 4 Ba at 3.18–3.34 Å
Se ×4 at 0.7710 0.4362 0.2741; neighbours 1 Bi at 2.69 Å, 4 Ba at 3.23–3.33 Å
Se ×4 at 0.2790 0.5965 0.3673; neighbours 3 Bi at 2.73–3.25 Å, 2 Ba at 3.39–3.48 Å
Se ×4 at 0.2988 0.6731 0.5956; neighbours 5 Bi at 2.72–3.40 Å, 1 Ba at 3.57 Å
Se ×4 at 0.1591 0.7314 0.0736; neighbours 1 Se at 2.42 Å, 4 Ba at 3.22–3.54 Å
Volume 149.8 Å³ per formula unit, formation energy -1.160 eV/atom


# Cu3XFe4O12 (R-3), X = Tb, Dy, Ho, Er, Tm and Lu

- Cu3TbFe4O12: a 10.329 Å, c 6.279 Å, volume per formula unit 193.4 Å³, X–O distance 2.53 Å, formation energy -1.586 eV/atom
- Cu3DyFe4O12: a 10.324 Å, c 6.274 Å, volume per formula unit 193.0 Å³, X–O distance 2.53 Å, formation energy -1.584 eV/atom
- Cu3HoFe4O12: a 10.318 Å, c 6.269 Å, volume per formula unit 192.7 Å³, X–O distance 2.52 Å, formation energy -1.583 eV/atom
- Cu3ErFe4O12: a 10.312 Å, c 6.265 Å, volume per formula unit 192.3 Å³, X–O distance 2.52 Å, formation energy -1.583 eV/atom
- Cu3TmFe4O12: a 10.308 Å, c 6.261 Å, volume per formula unit 192.0 Å³, X–O distance 2.51 Å, formation energy -1.576 eV/atom
- Cu3LuFe4O12: a 10.299 Å, c 6.254 Å, volume per formula unit 191.5 Å³, X–O distance 2.51 Å, formation energy -1.565 eV/atom


# Polymorphs of MgCuFeS2 (±7 meV/atom)

1) R3m, 83.5 Å³ per formula unit, relative energy 202 meV/atom; a = 3.542 Å, c = 23.054 Å
   Mg (0.667, 0.333, 0.785): 3 S at 2.52 Å
   Fe (0.000, 0.000, 0.988): 6 S at 2.48–2.55 Å
   Cu (0.000, 0.000, 0.873): 3 S at 2.40 Å
   S (0.000, 0.000, 0.721): 3 Mg at 2.52 Å, 3 Fe at 2.55 Å
   S (0.333, 0.667, 0.927): 3 Cu at 2.40 Å, 3 Fe at 2.48 Å
2) R3m, 82.8 Å³ per formula unit, relative energy 200 meV/atom; a = 3.544 Å, c = 22.828 Å
   Mg (0.667, 0.333, 0.211): 3 S at 2.55 Å
   Fe (0.000, 0.000, 0.009): 6 S at 2.49–2.53 Å
   Cu (0.000, 0.000, 0.125): 3 S at 2.39 Å
   S (0.000, 0.000, 0.277): 3 Fe at 2.53 Å, 3 Mg at 2.55 Å
   S (0.667, 0.333, 0.072): 3 Cu at 2.39 Å, 3 Fe at 2.49 Å
3) P3m1, 77.6 Å³ per formula unit, relative energy 0 meV/atom; a = 3.719 Å, c = 6.477 Å
   Mg (0.333, 0.667, 0.489): 6 S at 2.59–2.61 Å
   Fe (0.667, 0.333, 0.887): 4 S at 2.41–2.45 Å
   Cu (0.000, 0.000, 0.112): 4 S at 2.37–2.56 Å
   S (0.667, 0.333, 0.265): 3 Cu at 2.37 Å, 1 Fe at 2.45 Å, 3 Mg at 2.59 Å
   S (0.000, 0.000, 0.717): 3 Fe at 2.41 Å, 1 Cu at 2.56 Å, 3 Mg at 2.61 Å


# Crystal structures (±1.2 kcal/mol per atom)

Cu3Mo2H2O10
Space group P-1 (No. 2), 17 atoms in the conventional cell
Cell: a = 5.361 Å, b = 5.566 Å, c = 7.545 Å, α = 103.37 °, β = 106.18 °, γ = 97.72 °
Cu ×2 at 0.2175 0.0824 0.1916
Cu ×1 at 0.0000 0.5000 0.0000
Mo ×2 at 0.6812 0.7207 0.3086
H ×2 at 0.7648 0.1807 0.1309
O ×2 at 0.8900 0.1808 0.0594
O ×2 at 0.4369 0.4501 0.1716
O ×2 at 0.9666 0.7117 0.2309
O ×2 at 0.5598 0.9929 0.2722
O ×2 at 0.2263 0.2649 0.4464
Volume 205.5 Å³ per formula unit, formation energy -559 kcal/mol

Na2CuH18P4N4O15
Space group Pnma (No. 62), 176 atoms in the conventional cell
Cell: a = 6.242 Å, b = 14.619 Å, c = 18.888 Å
Na ×4 at 0.7019 0.7500 0.7491
Na ×4 at 0.6519 0.7500 0.3349
Cu ×4 at 0.5002 0.7500 0.0298
P ×8 at 0.5471 0.5596 0.1078
P ×8 at 0.7307 0.5810 0.9633
H ×8 at 0.8174 0.0193 0.0524
H ×8 at 0.7026 0.5212 0.3730
H ×8 at 0.5819 0.0883 0.1933
H ×8 at 0.5267 0.1639 0.1411
H ×8 at 0.5397 0.1977 0.3766
H ×8 at 0.5788 0.6972 0.4952
H ×8 at 0.5955 0.5690 0.2621
H ×8 at 0.9129 0.5675 0.1839
H ×8 at 0.6905 0.6993 0.1894
N ×8 at 0.7146 0.5342 0.0435
N ×8 at 0.8244 0.5007 0.4061
O ×8 at 0.6482 0.5299 0.1763
O ×8 at 0.9927 0.6603 0.3932
O ×8 at 0.5586 0.6540 0.9602
O ×8 at 0.5431 0.1099 0.4488
O ×8 at 0.5499 0.1535 0.1912
O ×4 at 0.9543 0.7500 0.8449
O ×4 at 0.6359 0.7500 0.4697
O ×8 at 0.5604 0.5884 0.3101
O ×4 at 0.7640 0.7500 0.2115
Volume 430.9 Å³ per formula unit, formation energy -1354 kcal/mol

Na4CuH22P6N6O22
Space group P-1 (No. 2), 61 atoms in the conventional cell
Cell: a = 9.086 Å, b = 9.106 Å, c = 9.752 Å, α = 70.35 °, β = 71.21 °, γ = 60.39 °
Na ×2 at 0.9274 0.1371 0.0856
Na ×2 at 0.3469 0.2007 0.3933
Cu ×1 at 0.0000 0.5000 0.5000
P ×2 at 0.9305 0.4135 0.2586
P ×2 at 0.5586 0.6579 0.2531
P ×2 at 0.1820 0.2267 0.7731
H ×2 at 0.6819 0.4220 0.4296
H ×2 at 0.5349 0.9375 0.1860
H ×2 at 0.9634 0.6160 0.0450
H ×2 at 0.7046 0.4273 0.6548
H ×2 at 0.7610 0.4506 0.7760
H ×2 at 0.2474 0.1852 0.1595
H ×2 at 0.3987 0.2270 0.0623
H ×2 at 0.6191 0.1658 0.5250
H ×2 at 0.7304 0.0497 0.4107
H ×2 at 0.6160 0.3472 0.9608
H ×2 at 0.6490 0.4562 0.0326
N ×2 at 0.7189 0.4776 0.3226
N ×2 at 0.6201 0.8132 0.2226
N ×2 at 0.9434 0.5956 0.1579
O ×2 at 0.0147 0.3475 0.3908
O ×2 at 0.0065 0.2892 0.1588
O ×2 at 0.3986 0.6865 0.3713
O ×2 at 0.5475 0.6459 0.1066
O ×2 at 0.1414 0.0803 0.8702
O ×2 at 0.1613 0.2805 0.6138
O ×2 at 0.7487 0.4963 0.6727
O ×2 at 0.3638 0.1624 0.1594
O ×2 at 0.6182 0.0915 0.4727
O ×2 at 0.7060 0.3586 0.9840
O ×2 at 0.0082 0.9934 0.4381
Volume 648.6 Å³ per formula unit, formation energy -1882 kcal/mol


# Polymorphs of CuH6PNO5 (±7 meV/atom)

A) P2_1/c, 118.2 Å³ per formula unit, energy above the lowest 0 meV/atom
   Cu: 5 O at 1.92–2.34 Å
   P: 4 O at 1.53–1.55 Å
   H: 0 to 1 O at 0.99 Å, 0 to 1 N at 1.02 Å
   N: 4 H at 1.02 Å
   O: 0 to 2 H at 0.99 Å, 0 to 2 Cu at 1.92–2.34 Å, 0 to 1 P at 1.53–1.55 Å
B) P2_1, 115.5 Å³ per formula unit, energy above the lowest 7 meV/atom
   Cu: 5 O at 1.94–2.26 Å
   P: 4 O at 1.52–1.56 Å
   H: 0 to 1 N at 1.02–1.04 Å, 0 to 1 O at 0.98 Å
   N: 4 H at 1.02–1.04 Å
   O: 0 to 1 P at 1.52–1.56 Å, 0 to 2 Cu at 1.94–2.26 Å, 0 to 2 H at 0.98 Å


# Polymorphs of CuH12N2O2F4 (±14 kJ/mol)

a) P2_1/c, 171.8 Å³ per formula unit, relative energy 67.8 kJ/mol
   Cu: 3 to 4 F at 1.89–2.31 Å, 2 O at 1.94–1.97 Å
   H: 0 to 1 N at 1.01–1.06 Å, 0 to 1 O at 0.97–1.00 Å, 0 to 1 F at 0.99 Å
   N: 3 to 4 H at 1.01–1.06 Å
   O: 2 H at 0.97–1.00 Å, 1 Cu at 1.94–1.97 Å
   F: 0 to 1 H at 0.99 Å, 0 to 1 Cu at 1.89–2.31 Å

b) C2/c, 164.1 Å³ per formula unit, relative energy 0.0 kJ/mol
   Cu: 4 F at 1.91–2.28 Å, 2 O at 1.97 Å
   H: 0 to 1 N at 1.03 Å, 0 to 1 O at 0.98 Å
   N: 4 H at 1.03 Å
   O: 2 H at 0.98 Å, 1 Cu at 1.97 Å
   F: 1 Cu at 1.91–2.28 Å

c) P2_1/c, 170.7 Å³ per formula unit, relative energy 5.1 kJ/mol
   Cu: 4 F at 1.91–1.94 Å, 2 O at 2.30 Å
   H: 0 to 1 O at 0.97 Å, 0 to 1 N at 1.02 Å
   N: 4 H at 1.02 Å
   O: 2 H at 0.97 Å, 1 Cu at 2.30 Å
   F: 1 Cu at 1.91–1.94 Å